# Crystal structures (computed, from a machine-learned potential, ±5 kJ/mol per atom)

### KCoCPO7
Space group P-1 (No. 2), 22 atoms in the conventional cell
Cell: a = 4.806 Å, b = 5.889 Å, c = 9.411 Å, α = 86.32 °, β = 80.67 °, γ = 86.66 °
K ×2; neighbours 11 O at 2.77–3.46 Å
Co ×2; neighbours 6 O at 1.83–1.90 Å
P ×2; neighbours 4 O at 1.51–1.57 Å
C ×2; neighbours 3 O at 1.22–1.32 Å
O ×2; neighbours 1 C at 1.22 Å, 2 K at 2.77–2.86 Å
O ×2; neighbours 1 C at 1.31 Å, 1 Co at 1.89 Å, 2 K at 2.92–3.22 Å
O ×2; neighbours 1 C at 1.32 Å, 1 Co at 1.87 Å, 2 K at 3.05–3.46 Å
O ×2; neighbours 1 P at 1.54 Å, 1 Co at 1.85 Å, 1 K at 2.83 Å
O ×2; neighbours 1 P at 1.57 Å, 1 Co at 1.83 Å, 2 K at 2.83–2.96 Å
O ×2; neighbours 1 P at 1.51 Å, 1 Co at 1.87 Å, 1 K at 3.18 Å
O ×2; neighbours 1 P at 1.53 Å, 1 Co at 1.90 Å, 1 K at 2.91 Å
Volume 131.0 Å³ per formula unit, formation energy -1898 kJ/mol

### Rb2LiCoC6N6
Space group P2_1/c (No. 14), 32 atoms in the conventional cell
Cell: a = 7.015 Å, b = 7.399 Å, c = 12.266 Å, β = 124.43 °
Rb ×4; neighbours 8 N at 3.03–3.61 Å
Li ×2; neighbours 6 N at 2.19–2.26 Å
Co ×2; neighbours 6 C at 1.88 Å
C ×4; neighbours 1 N at 1.16 Å, 1 Co at 1.88 Å
C ×4; neighbours 1 N at 1.17 Å, 1 Co at 1.89 Å
C ×4; neighbours 1 N at 1.17 Å, 1 Co at 1.88 Å
N ×4; neighbours 1 C at 1.17 Å, 1 Li at 2.19 Å, 2 Rb at 3.12–3.19 Å
N ×4; neighbours 1 C at 1.17 Å, 1 Li at 2.26 Å, 3 Rb at 3.03–3.61 Å
N ×4; neighbours 1 C at 1.16 Å, 1 Li at 2.26 Å, 3 Rb at 3.19–3.45 Å
Volume 262.6 Å³ per formula unit, formation energy -342 kJ/mol

### NaLi2CoCPO7
Space group P2_1 (No. 4), 26 atoms in the conventional cell
Cell: a = 4.985 Å, b = 6.480 Å, c = 8.403 Å, β = 95.29 °
Na ×2; neighbours 7 O at 2.29–3.00 Å
Li ×2; neighbours 4 O at 1.90–2.14 Å
Li ×2; neighbours 5 O at 2.09–2.14 Å
Co ×2; neighbours 6 O at 2.05–2.28 Å
P ×2; neighbours 4 O at 1.52–1.54 Å
C ×2; neighbours 3 O at 1.28–1.29 Å
O ×2; neighbours 1 C at 1.28 Å, 2 Li at 1.97–2.09 Å, 1 Na at 2.29 Å
O ×2; neighbours 1 C at 1.28 Å, 1 Li at 1.90 Å, 1 Co at 2.28 Å, 1 Na at 3.00 Å
O ×2; neighbours 1 C at 1.29 Å, 1 Co at 2.08 Å, 1 Li at 2.12 Å, 1 Na at 2.30 Å
O ×2; neighbours 1 P at 1.54 Å, 1 Co at 2.07 Å, 2 Li at 2.07–2.11 Å
O ×2; neighbours 1 P at 1.54 Å, 1 Co at 2.07 Å, 1 Li at 2.14 Å, 2 Na at 2.38–2.68 Å
O ×2; neighbours 1 P at 1.52 Å, 1 Co at 2.05 Å, 1 Li at 2.12 Å, 1 Na at 2.32 Å
O ×2; neighbours 1 P at 1.54 Å, 1 Co at 2.09 Å, 1 Li at 2.14 Å, 1 Na at 2.39 Å
Volume 135.2 Å³ per formula unit, formation energy -2736 kJ/mol

### Li6CoNiC2P2O14
Space group Pm (No. 6), 26 atoms in the conventional cell
Cell: a = 4.886 Å, b = 6.321 Å, c = 8.312 Å, β = 95.84 °
Li ×1; neighbours 4 O at 1.87–2.08 Å
Li ×1; neighbours 4 O at 1.88–2.08 Å
Li ×2; neighbours 5 O at 2.09–2.17 Å
Li ×2; neighbours 5 O at 2.10–2.19 Å
Co ×1; neighbours 6 O at 2.00–2.23 Å
Ni ×1; neighbours 6 O at 1.99–2.20 Å
P ×1; neighbours 4 O at 1.52–1.54 Å
P ×1; neighbours 4 O at 1.52–1.54 Å
C ×1; neighbours 3 O at 1.28–1.29 Å
C ×1; neighbours 3 O at 1.28–1.29 Å
O ×1; neighbours 1 C at 1.28 Å, 1 Li at 1.88 Å, 1 Ni at 2.20 Å
O ×1; neighbours 1 C at 1.28 Å, 3 Li at 1.96–2.09 Å
O ×1; neighbours 1 C at 1.29 Å, 1 Ni at 2.10 Å, 2 Li at 2.17 Å
O ×1; neighbours 1 P at 1.52 Å, 1 Ni at 2.03 Å, 2 Li at 2.12 Å
O ×1; neighbours 1 P at 1.54 Å, 1 Co at 2.09 Å, 2 Li at 2.16 Å
O ×1; neighbours 1 P at 1.54 Å, 1 Ni at 2.08 Å, 2 Li at 2.19 Å
O ×1; neighbours 1 P at 1.52 Å, 1 Co at 2.07 Å, 2 Li at 2.12 Å
O ×1; neighbours 1 C at 1.29 Å, 1 Co at 2.13 Å, 2 Li at 2.16 Å
O ×1; neighbours 1 C at 1.28 Å, 3 Li at 1.97–2.10 Å
O ×1; neighbours 1 C at 1.28 Å, 1 Li at 1.87 Å, 1 Co at 2.23 Å
O ×2; neighbours 1 P at 1.54 Å, 1 Ni at 1.99 Å, 2 Li at 2.08–2.10 Å
O ×2; neighbours 1 P at 1.54 Å, 1 Co at 2.00 Å, 2 Li at 2.08–2.11 Å
Volume 255.4 Å³ per formula unit, formation energy -5510 kJ/mol

### Li2CoC2O6
Space group P2_1/c (No. 14), 22 atoms in the conventional cell
Cell: a = 5.126 Å, b = 7.230 Å, c = 7.961 Å, β = 110.95 °
Li ×4; neighbours 4 O at 1.92–2.09 Å
Co ×2; neighbours 6 O at 2.02–2.17 Å
C ×4; neighbours 3 O at 1.27–1.29 Å
O ×4; neighbours 1 C at 1.29 Å, 2 Li at 1.94–2.09 Å, 1 Co at 2.12 Å
O ×4; neighbours 1 C at 1.27 Å, 1 Li at 1.94 Å, 1 Co at 2.02 Å
O ×4; neighbours 1 C at 1.28 Å, 1 Li at 1.92 Å, 1 Co at 2.17 Å
Volume 137.8 Å³ per formula unit, formation energy -1891 kJ/mol

### LiCoC2O6
Space group P2_1 (No. 4), 20 atoms in the conventional cell
Cell: a = 4.854 Å, b = 7.469 Å, c = 6.058 Å, β = 108.86 °
Li ×2; neighbours 4 O at 1.95–2.11 Å
Co ×2; neighbours 6 O at 1.88–1.96 Å, 1 C at 2.25 Å
C ×2; neighbours 3 O at 1.28 Å, 1 Co at 2.25 Å
C ×2; neighbours 3 O at 1.28 Å
O ×2; neighbours 1 C at 1.28 Å, 1 Co at 1.90 Å
O ×2; neighbours 1 C at 1.28 Å, 1 Co at 1.90 Å, 1 Li at 2.04 Å
O ×2; neighbours 1 C at 1.29 Å, 1 Co at 1.88 Å
O ×2; neighbours 1 C at 1.28 Å, 1 Co at 1.94 Å, 1 Li at 2.11 Å
O ×2; neighbours 1 C at 1.28 Å, 1 Co at 1.91 Å, 1 Li at 1.95 Å
O ×2; neighbours 1 C at 1.29 Å, 1 Co at 1.96 Å, 1 Li at 1.97 Å
Volume 103.9 Å³ per formula unit, formation energy -1482 kJ/mol